# Relaxed crystal structure (calculated, machine-learned potential, ±0.03 eV/atom)

### Li2Fe3TiO8
Space group C2/m (No. 12), 56 atoms in the conventional cell
Cell: a = 10.137 Å, b = 5.892 Å, c = 10.210 Å, β = 109.88 °
Li ×4 at 0.4442 0.5000 0.3099; neighbours 4 O at 1.93–2.03 Å
Li ×4 at 0.9394 0.5000 0.8110; neighbours 4 O at 1.92–1.98 Å
Ti ×4 at 0.2510 0.5000 0.7548; neighbours 6 O at 1.90–2.04 Å
Fe ×4 at 0.2500 0.2500 0.5000; neighbours 6 O at 1.98–2.04 Å
Fe ×2 at 0.5000 0.5000 0.0000; neighbours 6 O at 1.96–2.04 Å
Fe ×2 at 0.5000 0.0000 0.5000; neighbours 6 O at 1.88 Å
Fe ×4 at 0.7500 0.7500 0.0000; neighbours 6 O at 1.98–2.03 Å
O ×4 at 0.3704 0.5000 0.1053; neighbours 3 Fe at 1.96–1.98 Å, 1 Li at 1.96 Å
O ×4 at 0.8785 0.5000 0.6047; neighbours 3 Fe at 1.89–2.02 Å, 1 Li at 1.98 Å
O ×4 at 0.1403 0.5000 0.8754; neighbours 1 Li at 1.92 Å, 1 Ti at 1.93 Å, 2 Fe at 2.02 Å
O ×4 at 0.1470 0.0000 0.3789; neighbours 1 Li at 1.93 Å, 1 Ti at 1.97 Å, 2 Fe at 1.98 Å
O ×8 at 0.8644 0.7727 0.8714; neighbours 1 Ti at 1.90 Å, 1 Li at 1.96 Å, 2 Fe at 2.03 Å
O ×8 at 0.3793 0.7818 0.3855; neighbours 2 Fe at 1.88–2.04 Å, 1 Li at 2.03 Å, 1 Ti at 2.04 Å
Volume 143.4 Å³ per formula unit, formation energy −2.091 eV/atom

* * *

# QTiFe11 in Imm2 (No. 44): Q = Ce, Sm, Dy and Ho (±5 kJ/mol per atom)

- CeTiFe11: a 4.753 Å, b 8.542 Å, c 8.548 Å, volume per formula unit 173.5 Å³, Q–Fe distance 2.97 Å, energy of formation -38 kJ/mol
- SmTiFe11: a 4.762 Å, b 8.539 Å, c 8.534 Å, volume per formula unit 173.5 Å³, Q–Fe distance 2.98 Å, energy of formation -30 kJ/mol
- DyTiFe11: a 4.764 Å, b 8.481 Å, c 8.497 Å, volume per formula unit 171.6 Å³, Q–Fe distance 2.96 Å, energy of formation -49 kJ/mol
- HoTiFe11: a 4.763 Å, b 8.470 Å, c 8.488 Å, volume per formula unit 171.2 Å³, Q–Fe distance 2.95 Å, energy of formation -51 kJ/mol

* * *

# Crystal structures of MgFe4TiO8 (±9 kJ/mol)

a) P1, 148.6 Å³ per formula unit, energy above the lowest 75.0 kJ/mol
   Mg: 6 O at 2.05–2.14 Å
   Ti: 6 O at 1.80–2.81 Å
   Fe: 5 to 6 O at 1.86–2.60 Å
   O: 0 to 1 Ti at 1.80–2.81 Å, 2 to 4 Fe at 1.86–2.60 Å, 0 to 1 Mg at 2.05–2.14 Å

b) C2/m, 147.7 Å³ per formula unit, energy above the lowest 0.0 kJ/mol
   Mg: 6 O at 2.05–2.08 Å
   Ti: 6 O at 1.98 Å
   Fe: 4 to 6 O at 1.87–2.12 Å
   O: 2 to 3 Fe at 1.87–2.12 Å, 0 to 1 Ti at 1.98 Å, 0 to 1 Mg at 2.05–2.08 Å

c) C2/m, 149.9 Å³ per formula unit, energy above the lowest 230.4 kJ/mol
   Mg: 6 O at 1.97–2.05 Å
   Ti: 6 O at 1.93–1.99 Å, 2 Fe at 2.53 Å
   Fe: 6 O at 1.97–2.24 Å, 0 to 1 Ti at 2.53 Å
   O: 0 to 1 Ti at 1.93–1.99 Å, 0 to 1 Mg at 1.97–2.05 Å, 3 Fe at 1.97–2.24 Å

* * *

# Relaxed crystal structures (±5 kJ/mol per atom)

Li2FeTiO4
Space group P-1 (No. 2), 8 atoms in the conventional cell
Cell: a = 2.945 Å, b = 5.098 Å, c = 5.137 Å, α = 109.49 °, β = 90.57 °, γ = 90.32 °
Li ×1 at 0.0000 0.0000 0.0000
Li ×1 at 0.5000 0.0000 0.5000
Ti ×1 at 0.0000 0.5000 0.5000
Fe ×1 at 0.5000 0.5000 0.0000
O ×2 at 0.0138 0.2703 0.7365
O ×2 at 0.4972 0.2683 0.2781
Volume 72.7 Å³ per formula unit, formation energy -1911 kJ/mol

NdMo5O8
Space group P2_1/c (No. 14), 56 atoms in the conventional cell
Cell: a = 7.563 Å, b = 8.968 Å, c = 9.874 Å, β = 109.60 °
Nd ×4 at 0.2630 0.0011 0.0327
Mo ×4 at 0.9988 0.3776 0.0842
Mo ×4 at 0.8089 0.3684 0.7997
Mo ×4 at 0.1746 0.3719 0.8847
Mo ×4 at 0.3839 0.3834 0.1762
Mo ×4 at 0.6065 0.3843 0.9853
O ×4 at 0.3816 0.4949 0.8277
O ×4 at 0.6082 0.2681 0.3310
O ×4 at 0.2033 0.2570 0.7107
O ×4 at 0.7970 0.2592 0.6132
O ×4 at 0.3931 0.2550 0.5152
O ×4 at 0.9844 0.5021 0.7320
O ×4 at 0.3997 0.9933 0.8484
O ×4 at 0.0005 0.2171 0.9355
Volume 157.7 Å³ per formula unit, formation energy -2956 kJ/mol

YGa2N3
Space group Cmc2_1 (No. 36), 24 atoms in the conventional cell
Cell: a = 10.294 Å, b = 5.879 Å, c = 5.216 Å
Y ×4 at 0.5000 0.6894 0.9674
Ga ×8 at 0.1740 0.6661 0.9897
N ×8 at 0.1887 0.6416 0.3600
N ×4 at 0.0000 0.1970 0.4212
Volume 78.9 Å³ per formula unit, formation energy -555 kJ/mol

Rb3TmCl6
Space group Fm-3m (No. 225), 40 atoms in the conventional cell
Cell: a = 11.196 Å
Rb ×8 at 0.2500 0.7500 0.2500
Rb ×4 at 0.5000 0.0000 0.0000
Tm ×4 at 0.5000 0.0000 0.5000
Cl ×24 at 0.7302 0.5000 0.0000
Volume 350.8 Å³ per formula unit, formation energy -2311 kJ/mol
Same arrangement of atoms: Cs3BiCl6, K3ScI6, Rb3FeF6, K3YCl6

Na4Y2SiP2O12
Space group Cc (No. 9), 252 atoms in the conventional cell
Cell: a = 15.967 Å, b = 9.104 Å, c = 21.939 Å, β = 90.31 °
Na: neighbours 5 to 8 O at 2.24–3.04 Å
Y: neighbours 6 to 8 O at 2.13–2.58 Å
Si: neighbours 4 O at 1.61–1.65 Å
P: neighbours 4 O at 1.52–1.56 Å
O: neighbours 0 to 1 P at 1.52–1.56 Å, 1 to 2 Y at 2.13–2.58 Å, 1 to 3 Na at 2.24–3.04 Å, 0 to 1 Si at 1.61–1.65 Å
Volume 265.7 Å³ per formula unit, formation energy -6122 kJ/mol

Ca2Mn2Si4O17
Space group C2/m (No. 12), 50 atoms in the conventional cell
Cell: a = 8.777 Å, b = 5.832 Å, c = 11.775 Å, β = 99.59 °
Ca ×4 at 0.2748 0.0000 0.2288
Mn ×4 at 0.2500 0.2500 0.5000
Si ×4 at 0.9463 0.0000 0.3483
Si ×4 at 0.8786 0.0000 0.0872
O ×8 at 0.3556 0.2705 0.3712
O ×4 at 0.1242 0.0000 0.4249
O ×4 at 0.9906 0.0000 0.2184
O ×8 at 0.2835 0.2639 0.0890
O ×2 at 0.5000 0.5000 0.0000
O ×4 at 0.6310 0.0000 0.4427
O ×4 at 0.5680 0.0000 0.2489
Volume 297.1 Å³ per formula unit, formation energy -5183 kJ/mol

* * *

# Crystal structures of Li3Fe2Ti2O8 (±10 kJ/mol)

A) P1, 145.9 Å³ per formula unit, energy above the lowest 0.0 kJ/mol
   Li: 6 O at 2.07–2.28 Å
   Ti: 6 O at 1.88–2.06 Å
   Fe: 6 O at 2.01–2.14 Å
   O: 1 to 2 Ti at 1.88–2.06 Å, 2 to 3 Li at 2.07–2.28 Å, 1 to 2 Fe at 2.01–2.14 Å
B) P-1, 145.6 Å³ per formula unit, energy above the lowest 0.3 kJ/mol
   Li: 6 O at 2.07–2.25 Å
   Ti: 6 O at 1.93–1.99 Å
   Fe: 6 O at 2.02–2.13 Å
   O: 1 to 2 Ti at 1.93–1.99 Å, 1 to 2 Fe at 2.02–2.13 Å, 2 to 3 Li at 2.07–2.25 Å

* * *

# Crystal structures of TiFe (±1.3 kJ/mol)

a) Pm-3m, 26.0 Å³ per formula unit, energy above the lowest 0.0 kJ/mol
   Ti: 8 Fe at 2.57 Å, 6 Ti at 2.96 Å
   Fe: 8 Ti at 2.57 Å, 6 Fe at 2.96 Å

b) Cmmm, 27.3 Å³ per formula unit, energy above the lowest 56.5 kJ/mol
   Ti: 8 Fe at 2.52–2.94 Å, 8 Ti at 2.72–3.89 Å
   Fe: 8 Ti at 2.52–2.94 Å, 6 Fe at 2.72–3.19 Å

* * *

# Crystal structures of Li2FeTiO4 (±1.2 kcal/mol)

1) C2/m, 72.9 Å³ per formula unit, relative energy 1.5 kcal/mol
   Li: 6 O at 2.06–2.40 Å
   Ti: 6 O at 1.88–2.04 Å
   Fe: 6 O at 2.04–2.14 Å
   O: 1 to 2 Ti at 1.88–2.04 Å, 1 to 2 Fe at 2.04–2.14 Å, 3 Li at 2.06–2.40 Å

2) I4/mmm, 68.5 Å³ per formula unit, relative energy 5.9 kcal/mol
   Li: 6 O at 1.97–2.09 Å
   Ti: 6 O at 1.87–2.08 Å
   Fe: 6 O at 2.07–2.08 Å
   O: 1 to 2 Ti at 1.87–2.08 Å, 1 to 2 Fe at 2.07–2.08 Å, 2 to 4 Li at 1.97–2.09 Å

3) Cm, 71.6 Å³ per formula unit, relative energy 0.0 kcal/mol
   Li: 5 to 6 O at 1.99–2.19 Å
   Ti: 6 O at 1.88–2.27 Å, 1 Fe at 2.75 Å
   Fe: 6 O at 2.01–2.27 Å, 1 Ti at 2.75 Å
   O: 1 to 2 Ti at 1.88–2.27 Å, 2 to 3 Li at 1.99–2.19 Å, 1 to 2 Fe at 2.01–2.27 Å

* * *

# Relaxed crystal structure (±0.03 eV per atom)

MgFe4Ti2O8
Space group P-1 (No. 2), 15 atoms in the conventional cell
Cell: a = 5.958 Å, b = 5.960 Å, c = 5.986 Å, α = 82.03 °, β = 60.28 °, γ = 60.21 °
Mg ×1; neighbours 6 O at 2.01–2.14 Å
Ti ×1; neighbours 6 O at 1.96–2.17 Å
Ti ×1; neighbours 6 O at 2.00–2.06 Å, 2 Fe at 2.64 Å
Fe ×2; neighbours 6 O at 1.94–2.46 Å, 1 Ti at 2.64 Å
Fe ×1; neighbours 6 O at 1.99–2.27 Å
Fe ×1; neighbours 6 O at 1.93–2.45 Å
O ×2; neighbours 2 Fe at 1.94–1.99 Å, 2 Ti at 1.96–2.04 Å
O ×2; neighbours 2 Ti at 2.06–2.17 Å, 1 Mg at 2.09 Å, 3 Fe at 2.24–2.46 Å
O ×2; neighbours 3 Fe at 1.93–2.15 Å, 1 Mg at 2.01 Å, 1 Ti at 2.09 Å
O ×2; neighbours 1 Ti at 2.00 Å, 1 Mg at 2.14 Å, 4 Fe at 2.19–2.45 Å
Volume 158.5 Å³ per formula unit, formation energy -31.10 eV per formula unit

* * *

# Crystal structures of Fe3TiO6 (±6 kJ/mol)

1) P1, 108.8 Å³ per formula unit, relative energy 60.6 kJ/mol
   Ti: 6 O at 1.83–2.15 Å, 0 to 1 Fe at 2.84 Å
   Fe: 4 to 6 O at 1.82–2.16 Å, 0 to 1 Ti at 2.84 Å
   O: 1 to 4 Fe at 1.82–2.16 Å, 0 to 2 Ti at 1.83–2.15 Å

2) R3, 100.9 Å³ per formula unit, relative energy 0.0 kJ/mol
   Ti: 6 O at 1.86–2.11 Å
   Fe: 6 O at 1.94–2.14 Å
   O: 1 Ti at 1.86–2.11 Å, 3 Fe at 1.94–2.14 Å

3) R3, 100.8 Å³ per formula unit, relative energy 1.4 kJ/mol
   Ti: 6 O at 1.88–2.08 Å
   Fe: 6 O at 1.94–2.13 Å
   O: 1 Ti at 1.88–2.08 Å, 3 Fe at 1.94–2.13 Å

* * *

# Crystal structures of Na2FeTiP3O12 (±12 kJ/mol)

1) P1, 230.0 Å³ per formula unit, energy above the lowest 2.3 kJ/mol; a = 8.594 Å, b = 8.724 Å, c = 14.914 Å, α = 73.3 °, β = 89.9 °, γ = 60.6 °
   Na: 6 to 8 O at 2.27–2.96 Å
   Ti: 6 O at 1.84–2.04 Å
   Fe: 6 O at 1.88–2.13 Å
   P: 4 O at 1.50–1.55 Å
   O: 1 P at 1.50–1.55 Å, 0 to 1 Fe at 1.88–2.13 Å, 0 to 3 Na at 2.27–2.96 Å, 0 to 1 Ti at 1.84–2.04 Å

2) P2_13, 234.9 Å³ per formula unit, energy above the lowest 69.1 kJ/mol; a = 9.794 Å
   Na: 3 to 6 O at 2.56–2.69 Å
   Ti: 6 O at 1.89–1.98 Å
   Fe: 6 O at 1.96–1.98 Å
   P: 4 O at 1.51–1.55 Å
   O: 1 P at 1.51–1.55 Å, 0 to 1 Ti at 1.89–1.98 Å, 0 to 1 Na at 2.56–2.69 Å, 0 to 1 Fe at 1.96–1.98 Å

3) C2, 230.1 Å³ per formula unit, energy above the lowest 0.0 kJ/mol; a = 14.902 Å, b = 8.628 Å, c = 8.724 Å, β = 124.9 °
   Na: 6 to 8 O at 2.32–2.92 Å
   Ti: 6 O at 1.91–1.94 Å
   Fe: 6 O at 1.88–2.13 Å
   P: 4 O at 1.51–1.54 Å
   O: 1 P at 1.51–1.54 Å, 0 to 1 Ti at 1.91–1.94 Å, 0 to 3 Na at 2.32–2.92 Å, 0 to 1 Fe at 1.88–2.13 Å